## Bond lengths by coordination number (calculated)

Sm(III)–O: neighbours 6; average length, median 2.34 Å; average length, middle 80% 2.33–2.37 Å; crystals 31; example SrSm2O4. Sm(III)–O: neighbours 7; average length, median 2.40 Å; average length, middle 80% 2.37–2.42 Å; crystals 12; example BaZnSm2O5. Sm(III)–O: neighbours 8; average length, median 2.43 Å; average length, middle 80% 2.41–2.46 Å; crystals 20; example Sm2Si2O7.